## Relaxed crystal structures (calculated, ±0.03 eV/atom)

### Li3Fe3P8O29
Space group P1 (No. 1), 86 atoms in the conventional cell
Cell: a = 9.548 Å, b = 9.837 Å, c = 13.924 Å, α = 84.83 °, β = 90.00 °, γ = 60.97 °
Li: neighbours 4 O at 1.84–2.10 Å
Fe: neighbours 6 O at 1.82–2.10 Å
P: neighbours 4 O at 1.47–1.62 Å
O: neighbours 1 to 2 P at 1.47–1.62 Å, 0 to 1 Fe at 1.82–2.10 Å, 0 to 2 Li at 1.84–2.10 Å
Volume 568.7 Å³ per formula unit, formation energy -1.991 eV/atom

### Li4FeP2O9
Space group Pbca (No. 61), 128 atoms in the conventional cell
Cell: a = 6.721 Å, b = 14.475 Å, c = 13.581 Å
Li ×8 at 0.1781 0.5247 0.9726
Li ×8 at 0.7641 0.5079 0.7513
Li ×8 at 0.9672 0.6220 0.3748
Li ×8 at 0.7937 0.7391 0.9980
Fe ×8 at 0.2549 0.7177 0.7544
P ×8 at 0.5468 0.5920 0.9062
P ×8 at 0.0065 0.6327 0.1407
O ×8 at 0.6248 0.4959 0.9272
O ×8 at 0.9929 0.5676 0.2287
O ×8 at 0.4785 0.5871 0.4581
O ×8 at 0.3370 0.5899 0.8603
O ×8 at 0.7039 0.6212 0.8258
O ×8 at 0.5504 0.6626 0.9897
O ×8 at 0.7055 0.6868 0.3570
O ×8 at 0.3301 0.7037 0.3556
O ×8 at 0.0122 0.7238 0.7984
Volume 165.2 Å³ per formula unit, formation energy -2.351 eV/atom

### Li3Fe3P4O16
Space group P2_1 (No. 4), 52 atoms in the conventional cell
Cell: a = 7.503 Å, b = 7.899 Å, c = 10.013 Å, β = 94.96 °
Li ×2 at 0.8650 0.3613 0.4228
Li ×2 at 0.6576 0.6287 0.8327
Li ×2 at 0.1533 0.8693 0.0788
Fe ×2 at 0.6481 0.6377 0.3255
Fe ×2 at 0.2415 0.5153 0.6290
Fe ×2 at 0.2303 0.4920 0.1209
P ×2 at 0.9469 0.1998 0.6471
P ×2 at 0.0534 0.6907 0.8575
P ×2 at 0.4458 0.3017 0.3905
P ×2 at 0.4483 0.3100 0.8995
O ×2 at 0.1435 0.7014 0.7239
O ×2 at 0.6318 0.7991 0.4699
O ×2 at 0.6019 0.4276 0.9095
O ×2 at 0.6475 0.8011 0.9732
O ×2 at 0.6928 0.8548 0.2220
O ×2 at 0.6981 0.8624 0.7139
O ×2 at 0.8087 0.1399 0.5350
O ×2 at 0.8000 0.1342 0.0338
O ×2 at 0.8922 0.5766 0.3445
O ×2 at 0.8638 0.1952 0.7800
O ×2 at 0.8996 0.5716 0.8431
O ×2 at 0.9886 0.8740 0.3970
O ×2 at 0.0011 0.3712 0.1010
O ×2 at 0.4886 0.6274 0.6479
O ×2 at 0.3982 0.9283 0.5960
O ×2 at 0.4989 0.6290 0.1543
Volume 295.6 Å³ per formula unit, formation energy -2.360 eV/atom

### LiFeP4O12
Space group P2_1 (No. 4), 36 atoms in the conventional cell
Cell: a = 7.304 Å, b = 8.421 Å, c = 7.398 Å, β = 91.23 °
Li ×2 at 0.7129 0.7153 0.0179
Fe ×2 at 0.7415 0.4904 0.6482
P ×2 at 0.9005 0.3040 0.0034
P ×2 at 0.9301 0.8687 0.6358
P ×2 at 0.6388 0.0781 0.1632
P ×2 at 0.6355 0.1079 0.5544
O ×2 at 0.9485 0.3919 0.1893
O ×2 at 0.9555 0.4157 0.5184
O ×2 at 0.7028 0.9257 0.0941
O ×2 at 0.9622 0.6859 0.0423
O ×2 at 0.8439 0.7096 0.6296
O ×2 at 0.7081 0.2248 0.0515
O ×2 at 0.8535 0.4327 0.8740
O ×2 at 0.7738 0.9979 0.6644
O ×2 at 0.7251 0.1144 0.3607
O ×2 at 0.6383 0.2666 0.6409
O ×2 at 0.4355 0.1042 0.1740
O ×2 at 0.5483 0.5301 0.4576
Volume 227.5 Å³ per formula unit, formation energy -2.344 eV/atom